# Reactions of TiO2 with oxides of the alkaline earth metals (calculated, machine-learned potential, ±11 kJ/mol)

| element | reaction | energy per formula unit of product (kJ/mol) |
| --- | --- | --- |
| Mg | 2 MgO + TiO2 -> Mg2TiO4 | -18 |
| Ca | 2 CaO + TiO2 -> Ca2TiO4 | -56 |
| Sr | 2 SrO + TiO2 -> Sr2TiO4 | -154 |
| Ba | 2 BaO + TiO2 -> Ba2TiO4 | -184 |

---

# Average Li voltages between lowest structures, 0 K

| composition without Li | step | Li per unit of it | voltage against Li metal (V) | ± (V) |
| --- | --- | --- | --- | --- |
| RbMnHP3O10 | RbMnHP3O10 to RbLiMnHP3O10 | 0 to 1 | 3.50 | 0.17 |
| RbPrW2O8 | RbPrW2O8 to Rb2LiPr2W4O16 | 0 to 0.5 | 1.16 | 0.2 |
| RbVP2O8 | RbVP2O8 to RbLiVP2O8 | 0 to 1 | 3.78 | 0.15 |
| Rb5NiSi2O8 | Rb5NiSi2O8 to Rb5LiNiSi2O8 | 0 to 1 | 4.14 | 0.17 |
| RuO4 | Li35Ru12O48 to Li3RuO4 | 2.92 to 3 | 4.21 | 0.7 |
| SbO2 | SbO2 to LiSbO2 | 0 to 1 | 2.49 | 0.12 |